Relaxed crystal structures (calculated, machine-learned potential, ±0.05 eV per atom)

### SbP4O12
Space group Pnc2 (No. 30), 68 atoms in the conventional cell
Cell: a = 9.145 Å, b = 13.325 Å, c = 7.733 Å
Sb ×2 at 0.0000 0.5000 0.6573
Sb ×2 at 0.5000 0.0000 0.7712
P ×4 at 0.7670 0.6483 0.8432
P ×4 at 0.2669 0.6439 0.5376
P ×4 at 0.7753 0.8501 0.9593
P ×4 at 0.7936 0.1608 0.6665
O ×4 at 0.8935 0.9270 0.3316
O ×4 at 0.6427 0.8746 0.4514
O ×4 at 0.2809 0.1703 0.1476
O ×4 at 0.3903 0.5748 0.5026
O ×4 at 0.8989 0.9274 0.9699
O ×4 at 0.0655 0.8258 0.5848
O ×4 at 0.1513 0.6008 0.6623
O ×4 at 0.6841 0.2431 0.1267
O ×4 at 0.1527 0.2507 0.3937
O ×4 at 0.6988 0.4286 0.1416
O ×4 at 0.6531 0.8772 0.8448
O ×4 at 0.8164 0.3241 0.3720
Volume 235.6 Å³ per formula unit, formation energy -36.89 eV per formula unit

### Na6Mn2C4PO16
Space group C2/c (No. 15), 116 atoms in the conventional cell
Cell: a = 13.958 Å, b = 13.201 Å, c = 9.864 Å, β = 134.04 °
Na ×8 at 0.7615 0.8220 0.3539
Na ×8 at 0.3412 0.4321 0.8343
Na ×4 at 0.0000 0.6584 0.7500
Na ×4 at 0.0000 0.0865 0.7500
Mn ×4 at 0.7500 0.7500 0.0000
Mn ×4 at 0.0000 0.5000 0.0000
P ×4 at 0.5000 0.6279 0.2500
C ×8 at 0.1845 0.4753 0.9496
C ×8 at 0.9979 0.7161 0.4283
O ×8 at 0.7639 0.9079 0.0710
O ×8 at 0.6230 0.0343 0.9763
O ×8 at 0.1662 0.4921 0.8062
O ×8 at 0.5416 0.5606 0.4117
O ×8 at 0.0513 0.6397 0.5453
O ×8 at 0.8724 0.7234 0.2963
O ×8 at 0.3812 0.6956 0.1749
O ×8 at 0.0777 0.7814 0.4570
Volume 326.6 Å³ per formula unit, formation energy -58.80 eV per formula unit

### NaSnN
Space group P6_3mc (No. 186), 6 atoms in the conventional cell
Cell: a = 3.315 Å, c = 10.825 Å
Na ×2 at 0.6667 0.3333 0.7449
Sn ×2 at 0.0000 0.0000 0.0007
N ×2 at 0.6667 0.3333 0.0990
Volume 51.5 Å³ per formula unit, formation energy -0.47 eV per formula unit

### YbInBr3
Space group Cmcm (No. 63), 20 atoms in the conventional cell
Cell: a = 4.256 Å, b = 13.917 Å, c = 10.844 Å
Yb ×4 at 0.0000 0.0000 0.0000
In ×4 at 0.5000 0.2426 0.2500
Br ×8 at 0.0000 0.3628 0.0484
Br ×4 at 0.0000 0.0687 0.2500
Volume 160.6 Å³ per formula unit, formation energy -8.26 eV per formula unit